# Polymorphs of Mg14HfTiO16 (computed, ±5 kcal/mol)

1) P4/mmm, 307.4 Å³ per formula unit, energy above the lowest 4.4 kcal/mol; a = 8.522 Å, c = 4.233 Å
   Hf: 6 O at 2.12–2.23 Å
   Mg: 6 O at 2.03–2.20 Å
   Ti: 6 O at 2.12–2.19 Å
   O: 4 to 6 Mg at 2.03–2.20 Å, 0 to 2 Ti at 2.12–2.19 Å, 0 to 2 Hf at 2.12–2.23 Å
2) Pmmm, 307.2 Å³ per formula unit, energy above the lowest 0.0 kcal/mol; a = 4.256 Å, b = 8.478 Å, c = 8.513 Å
   Hf: 6 O at 2.12–2.22 Å
   Mg: 6 O at 2.02–2.18 Å
   Ti: 6 O at 2.12–2.24 Å
   O: 4 to 6 Mg at 2.02–2.18 Å, 0 to 2 Ti at 2.12–2.24 Å, 0 to 2 Hf at 2.12–2.22 Å

* * *

# Polymorphs of Mg14HfVO16 (±20 kJ/mol)

A) Pmmm, 305.5 Å³ per formula unit, relative energy 0.0 kJ/mol
   Hf: 6 O at 2.12–2.23 Å
   Mg: 6 O at 2.01–2.18 Å
   V: 6 O at 2.07–2.17 Å
   O: 4 to 6 Mg at 2.01–2.18 Å, 0 to 2 V at 2.07–2.17 Å, 0 to 2 Hf at 2.12–2.23 Å

B) P4/mmm, 305.5 Å³ per formula unit, relative energy 1.4 kJ/mol
   Hf: 6 O at 2.12–2.23 Å
   Mg: 6 O at 2.01–2.19 Å
   V: 6 O at 2.12–2.15 Å
   O: 4 to 6 Mg at 2.01–2.19 Å, 0 to 2 V at 2.12–2.15 Å, 0 to 2 Hf at 2.12–2.23 Å

* * *

# Polymorphs of Mg14HfW (±10 kJ/mol)

A) P-6m2, 340.4 Å³ per formula unit, energy above the lowest 71.7 kJ/mol; a = 6.284 Å, c = 9.956 Å
   Hf: 12 Mg at 3.10–3.14 Å
   Mg: 10 to 12 Mg at 3.00–3.29 Å, 0 to 2 W at 2.96–3.14 Å, 0 to 2 Hf at 3.10–3.14 Å
   W: 12 Mg at 2.96–3.14 Å
B) Amm2, 341.6 Å³ per formula unit, energy above the lowest 0.0 kJ/mol; a = 10.130 Å, b = 6.062 Å, c = 11.126 Å
   Hf: 2 W at 3.03 Å, 10 Mg at 3.05–3.19 Å
   Mg: 8 to 12 Mg at 2.97–3.29 Å, 0 to 2 W at 2.92–3.20 Å, 0 to 2 Hf at 3.05–3.19 Å
   W: 10 Mg at 2.92–3.20 Å, 2 Hf at 3.03 Å

* * *

# Polymorphs of Mg14HfZn (±7 meV/atom)

1) Amm2, 348.1 Å³ per formula unit, relative energy 0 meV/atom
   Hf: 10 Mg at 3.06–3.20 Å, 2 Zn at 3.12 Å
   Mg: 8 to 12 Mg at 3.03–3.24 Å, 0 to 1 Zn at 3.00–3.05 Å, 0 to 2 Hf at 3.06–3.20 Å
   Zn: 8 Mg at 3.00–3.05 Å, 2 Hf at 3.12 Å

2) P-6m2, 349.3 Å³ per formula unit, relative energy 4 meV/atom
   Hf: 12 Mg at 3.10–3.17 Å
   Mg: 10 to 12 Mg at 3.07–3.27 Å, 0 to 2 Zn at 3.05–3.17 Å, 0 to 2 Hf at 3.10–3.17 Å
   Zn: 12 Mg at 3.05–3.17 Å

* * *

# Polymorphs of Mg14HfZr (±10 kJ/mol)

A) P-6m2, 357.6 Å³ per formula unit, relative energy 29.5 kJ/mol
   Hf: 12 Mg at 3.09–3.20 Å
   Mg: 10 to 12 Mg at 3.13–3.28 Å, 0 to 2 Zr at 3.10–3.20 Å, 0 to 2 Hf at 3.09–3.20 Å
   Zr: 12 Mg at 3.10–3.20 Å

B) Amm2, 359.2 Å³ per formula unit, relative energy 0.0 kJ/mol
   Hf: 10 Mg at 3.09–3.24 Å, 2 Zr at 3.10 Å
   Mg: 8 to 12 Mg at 3.10–3.27 Å, 0 to 2 Hf at 3.09–3.24 Å, 0 to 2 Zr at 3.10–3.24 Å
   Zr: 10 Mg at 3.10–3.24 Å, 2 Hf at 3.10 Å

* * *

# Polymorphs of Mg14LaAl

A) Amm2, 376.6 Å³ per formula unit, energy above the lowest 0.0 kJ/mol; a = 10.298 Å, b = 6.374 Å, c = 11.475 Å
   La: 2 Al at 3.20 Å, 14 Mg at 3.23–4.32 Å
   Mg: 8 to 12 Mg at 3.10–3.35 Å, 0 to 1 Al at 3.02–3.19 Å, 0 to 2 La at 3.23–4.32 Å
   Al: 8 Mg at 3.02–3.19 Å, 2 La at 3.20 Å
B) P-6m2, 377.4 Å³ per formula unit, energy above the lowest 39.9 kJ/mol; a = 6.506 Å, c = 10.294 Å
   La: 12 Mg at 3.25–3.28 Å
   Mg: 10 to 12 Mg at 3.09–3.41 Å, 0 to 2 Al at 3.08–3.25 Å, 0 to 2 La at 3.25–3.28 Å
   Al: 12 Mg at 3.08–3.25 Å